Relaxed crystal structures (calculated, ±0.05 eV/atom)

### Ce2Pd4Al3Ga
Space group P-4m2 (No. 115), 10 atoms in the conventional cell
Cell: a = 4.375 Å, c = 9.907 Å
Ce ×2 at 0.0000 0.5000 0.2499; neighbours 9 Pd at 3.30–3.77 Å, 7 Al at 3.31–3.68 Å, 2 Ga at 3.31 Å, 4 Ce at 4.38 Å
Al ×1 at 0.5000 0.5000 0.5000; neighbours 4 Pd at 2.54 Å, 4 Ce at 3.31 Å
Al ×2 at 0.0000 0.5000 0.8781; neighbours 5 Pd at 2.46–2.50 Å, 5 Ce at 3.34–3.68 Å
Ga ×1 at 0.0000 0.0000 0.5000; neighbours 4 Pd at 2.54 Å, 4 Ce at 3.31 Å
Pd ×1 at 0.0000 0.0000 0.0000; neighbours 4 Al at 2.50 Å, 4 Pd at 3.09 Å, 4 Ce at 3.30 Å
Pd ×1 at 0.5000 0.5000 0.0000; neighbours 4 Al at 2.50 Å, 4 Pd at 3.09 Å, 4 Ce at 3.30 Å
Pd ×2 at 0.0000 0.5000 0.6301; neighbours 3 Al at 2.46–2.54 Å, 2 Ga at 2.54 Å, 5 Ce at 3.31–3.77 Å
Volume 189.7 Å³ per formula unit, formation energy -0.898 eV/atom

### ZrMnSi
Space group Pnma (No. 62), 12 atoms in the conventional cell
Cell: a = 6.583 Å, b = 3.706 Å, c = 7.664 Å
Zr ×4 at 0.5293 0.7500 0.1777; neighbours 5 Si at 2.73–2.81 Å, 6 Mn at 2.94–3.17 Å, 6 Zr at 3.32–3.71 Å
Mn ×4 at 0.3622 0.2500 0.4379; neighbours 4 Si at 2.42–2.55 Å, 4 Mn at 2.76–3.71 Å, 6 Zr at 2.94–3.17 Å
Si ×4 at 0.2695 0.7500 0.6248; neighbours 4 Mn at 2.42–2.55 Å, 5 Zr at 2.73–2.81 Å
Volume 46.7 Å³ per formula unit, formation energy -0.742 eV/atom

### AgVO3
Space group Cm (No. 8), 40 atoms in the conventional cell
Cell: a = 17.973 Å, b = 3.579 Å, c = 7.991 Å, β = 104.72 °
V ×2 at 0.8210 0.5000 0.4414; neighbours 6 O at 1.66–2.48 Å
V ×2 at 0.8730 0.0000 0.7739; neighbours 6 O at 1.68–2.41 Å
V ×2 at 0.6801 0.0000 0.5617; neighbours 6 O at 1.65–2.49 Å
V ×2 at 0.6310 0.5000 0.2290; neighbours 6 O at 1.68–2.33 Å
Ag ×2 at 0.7543 0.5000 0.9584; neighbours 4 O at 2.25–2.50 Å
Ag ×2 at 0.5003 0.5000 0.4990; neighbours 6 O at 2.36–2.42 Å
Ag ×2 at 0.9508 0.5000 0.1392; neighbours 5 O at 2.36–2.46 Å
Ag ×2 at 0.5524 0.0000 0.8662; neighbours 5 O at 2.35–2.47 Å
O ×2 at 0.6529 0.0000 0.2905; neighbours 3 V at 1.87–2.10 Å
O ×2 at 0.7381 0.0000 0.7635; neighbours 2 V at 1.68–2.41 Å, 2 Ag at 2.34 Å
O ×2 at 0.9084 0.5000 0.4087; neighbours 1 V at 1.66 Å, 3 Ag at 2.42–2.46 Å
O ×2 at 0.6241 0.5000 0.0153; neighbours 1 V at 1.68 Å, 3 Ag at 2.35–2.50 Å
O ×2 at 0.8497 0.5000 0.7163; neighbours 3 V at 1.87–2.13 Å
O ×2 at 0.8782 0.0000 0.9870; neighbours 1 V at 1.68 Å, 2 Ag at 2.36 Å
O ×2 at 0.8108 0.0000 0.5100; neighbours 4 V at 1.89–2.49 Å
O ×2 at 0.7622 0.5000 0.2440; neighbours 2 V at 1.66–2.33 Å, 1 Ag at 2.25 Å
O ×2 at 0.6915 0.5000 0.4984; neighbours 4 V at 1.88–2.48 Å
O ×2 at 0.9656 0.0000 0.7658; neighbours 1 V at 1.68 Å, 3 Ag at 2.37 Å
O ×2 at 0.5381 0.5000 0.2364; neighbours 1 V at 1.69 Å, 3 Ag at 2.36 Å
O ×2 at 0.5925 0.0000 0.5926; neighbours 1 V at 1.65 Å, 3 Ag at 2.42–2.47 Å
Volume 62.1 Å³ per formula unit, formation energy -1.747 eV/atom

### C2NSeClO2
Space group P2_1/c (No. 14), 28 atoms in the conventional cell
Cell: a = 6.351 Å, b = 14.090 Å, c = 6.559 Å, β = 118.97 °
C ×4 at 0.5065 0.6528 0.6005; neighbours 1 O at 1.19 Å, 1 C at 1.46 Å, 1 Se at 2.05 Å
C ×4 at 0.2838 0.6431 0.6136; neighbours 1 N at 1.16 Å, 1 C at 1.46 Å
Se ×4 at 0.8146 0.5974 0.8678; neighbours 1 O at 1.63 Å, 1 C at 2.05 Å, 1 Cl at 2.18 Å
N ×4 at 0.1138 0.6402 0.6353; neighbours 1 C at 1.16 Å
Cl ×4 at 0.6781 0.8991 0.6151; neighbours 1 Se at 2.18 Å
O ×4 at 0.5172 0.6898 0.4422; neighbours 1 C at 1.19 Å
O ×4 at 0.7785 0.4884 0.7731; neighbours 1 Se at 1.63 Å
Volume 128.4 Å³ per formula unit, formation energy -0.068 eV/atom

### Li4VO4F
Space group Cc (No. 9), 40 atoms in the conventional cell
Cell: a = 5.919 Å, b = 8.430 Å, c = 8.773 Å, β = 90.40 °
Li ×4 at 0.7599 0.8805 0.5779; neighbours 1 F at 1.86 Å, 3 O at 1.96–2.01 Å
Li ×4 at 0.4315 0.3214 0.2526; neighbours 1 F at 1.84 Å, 3 O at 1.93–1.99 Å
Li ×4 at 0.6611 0.8081 0.9586; neighbours 1 F at 1.85 Å, 3 O at 1.93–2.07 Å
Li ×4 at 0.1540 0.8957 0.9658; neighbours 1 F at 1.84 Å, 3 O at 1.91–1.98 Å
V ×4 at 0.4483 0.0859 0.7713; neighbours 4 O at 1.71 Å
O ×4 at 0.1973 0.9051 0.3675; neighbours 1 V at 1.72 Å, 3 Li at 1.91–1.99 Å
O ×4 at 0.4093 0.8265 0.0970; neighbours 1 V at 1.71 Å, 3 Li at 1.93–1.98 Å
O ×4 at 0.5414 0.8945 0.7524; neighbours 1 V at 1.71 Å, 3 Li at 1.93–2.07 Å
O ×4 at 0.6508 0.8139 0.3722; neighbours 1 V at 1.71 Å, 3 Li at 1.95–1.99 Å
F ×4 at 0.8829 0.9164 0.0663; neighbours 4 Li at 1.84–1.86 Å
Volume 109.4 Å³ per formula unit, formation energy -2.612 eV/atom

### Hf2FeOs
Space group Fm-3m (No. 225), 16 atoms in the conventional cell
Cell: a = 6.389 Å
Hf ×8 at 0.7500 0.7500 0.7500; neighbours 4 Os at 2.77 Å, 4 Fe at 2.77 Å, 6 Hf at 3.19 Å
Fe ×4 at 0.5000 0.0000 0.5000; neighbours 8 Hf at 2.77 Å, 6 Os at 3.19 Å
Os ×4 at 0.0000 0.0000 0.5000; neighbours 8 Hf at 2.77 Å, 6 Fe at 3.19 Å
Volume 65.2 Å³ per formula unit, formation energy -0.509 eV/atom
Same arrangement of atoms: Tb2RhPd, ScRu2Ga, Ba2SrNp, LiRh2Ge

### Rb3MnO3
Space group P2_1/c (No. 14), 28 atoms in the conventional cell
Cell: a = 6.865 Å, b = 11.745 Å, c = 7.003 Å, β = 98.71 °
Rb ×4 at 0.0075 0.7255 0.0694; neighbours 6 O at 2.79–3.41 Å
Rb ×4 at 0.5321 0.2917 0.5016; neighbours 5 O at 2.72–2.95 Å
Rb ×4 at 0.3431 0.0135 0.6434; neighbours 5 O at 2.80–2.93 Å
Mn ×4 at 0.8442 0.9961 0.8439; neighbours 4 O at 1.85–1.95 Å, 1 Mn at 2.82 Å
O ×4 at 0.2666 0.6166 0.8043; neighbours 1 Mn at 1.85 Å, 6 Rb at 2.72–3.04 Å
O ×4 at 0.8934 0.0702 0.0956; neighbours 2 Mn at 1.95 Å, 4 Rb at 2.79–2.97 Å
O ×4 at 0.3000 0.3738 0.7697; neighbours 1 Mn at 1.85 Å, 6 Rb at 2.79–3.41 Å
Volume 139.5 Å³ per formula unit, formation energy -1.680 eV/atom

### Ce4Si2Se3O7
Space group I4_1/amd (No. 141), 128 atoms in the conventional cell, origin choice 2
Cell: a = 12.123 Å, c = 14.492 Å
Ce ×16 at 0.5000 0.5104 0.8342; neighbours 4 O at 2.39–3.26 Å, 5 Se at 2.96–3.46 Å
Ce ×16 at 0.1722 0.4222 0.8750; neighbours 6 O at 2.52–2.66 Å, 3 Se at 2.95–3.00 Å
Si ×16 at 0.5000 0.8737 0.5940; neighbours 4 O at 1.63–1.65 Å
Se ×16 at 0.8534 0.5000 0.5000; neighbours 6 Ce at 2.99–3.46 Å
Se ×4 at 0.5000 0.7500 0.8750; neighbours 4 Ce at 2.96 Å
Se ×4 at 0.5000 0.2500 0.6250; neighbours 4 Ce at 2.95 Å
O ×32 at 0.6171 0.6097 0.5412; neighbours 1 Si at 1.63 Å, 3 Ce at 2.51–2.66 Å
O ×16 at 0.5000 0.5249 0.6697; neighbours 1 Si at 1.65 Å, 3 Ce at 2.39–2.52 Å
O ×8 at 0.5000 0.7500 0.1103; neighbours 2 Si at 1.64 Å, 2 Ce at 3.26 Å
Volume 266.2 Å³ per formula unit, formation energy -3.205 eV/atom
Same arrangement of atoms: Tb4Si2S3O7, Dy4Si2S3O7, Nd4Si2Se3O7, Ho4Si2S3O7

---

Relaxed crystal structures (±1.2 kcal/mol per atom)

### Zn3H2P2O9
Space group P2_1/c (No. 14), 64 atoms in the conventional cell
Cell: a = 8.678 Å, b = 4.863 Å, c = 16.648 Å, β = 95.02 °
Zn ×4 at 0.0803 0.4932 0.6804; neighbours 5 O at 2.00–2.08 Å
Zn ×4 at 0.4346 0.2018 0.6537; neighbours 4 O at 1.88–2.04 Å
Zn ×4 at 0.6716 0.7988 0.5557; neighbours 4 O at 1.89–2.00 Å
P ×4 at 0.6829 0.2931 0.4445; neighbours 4 O at 1.50–1.56 Å
P ×4 at 0.7638 0.5082 0.7174; neighbours 4 O at 1.51–1.56 Å
H ×4 at 0.9317 0.5479 0.9075; neighbours 1 O at 0.98 Å
H ×4 at 0.0816 0.7170 0.9344; neighbours 1 O at 0.97 Å
O ×4 at 0.0283 0.2333 0.5822; neighbours 2 H at 0.97 Å, 1 Zn at 2.08 Å
O ×4 at 0.2572 0.2324 0.7173; neighbours 1 P at 1.56 Å, 2 Zn at 1.95–2.04 Å
O ×4 at 0.8058 0.8456 0.1406; neighbours 1 P at 1.53 Å, 1 Zn at 1.89 Å
O ×4 at 0.6160 0.1575 0.2095; neighbours 1 P at 1.51 Å, 1 Zn at 1.88 Å
O ×4 at 0.8152 0.2454 0.8931; neighbours 1 P at 1.50 Å, 1 Zn at 2.00 Å
O ×4 at 0.0937 0.6708 0.2579; neighbours 1 P at 1.54 Å, 2 Zn at 2.06–2.08 Å
O ×4 at 0.3623 0.3991 0.5487; neighbours 1 P at 1.55 Å, 2 Zn at 1.99–2.04 Å
O ×4 at 0.5362 0.3523 0.9033; neighbours 1 P at 1.56 Å, 2 Zn at 1.97–2.00 Å
O ×4 at 0.7188 0.1761 0.5290; neighbours 1 P at 1.52 Å, 1 Zn at 1.94 Å
Volume 175.0 Å³ per formula unit, formation energy -774 kcal/mol

### Zn3Ga3N5
Space group P-1 (No. 2), 22 atoms in the conventional cell
Cell: a = 5.700 Å, b = 6.584 Å, c = 8.403 Å, α = 107.98 °, β = 106.87 °, γ = 100.06 °
Zn ×2 at 0.6850 0.4372 0.6008; neighbours 3 N at 1.95–2.06 Å
Zn ×2 at 0.6248 0.7279 0.9707; neighbours 3 N at 1.90–2.07 Å
Zn ×2 at 0.8108 0.6138 0.2815; neighbours 3 N at 1.95–2.11 Å
Ga ×2 at 0.8946 0.2981 0.9687; neighbours 4 N at 1.89–2.04 Å
Ga ×2 at 0.7149 0.9592 0.5892; neighbours 4 N at 1.93–2.02 Å
Ga ×2 at 0.1504 0.8459 0.7005; neighbours 4 N at 1.88–2.07 Å
N ×2 at 0.0472 0.1323 0.7989; neighbours 3 Ga at 2.02–2.07 Å, 2 Zn at 2.07–2.11 Å
N ×2 at 0.7986 0.6812 0.5217; neighbours 2 Ga at 1.93–1.99 Å, 2 Zn at 1.95–2.00 Å
N ×2 at 0.7566 0.4892 0.8544; neighbours 2 Ga at 1.94–2.04 Å, 2 Zn at 1.95 Å
N ×2 at 0.3598 0.8817 0.5686; neighbours 3 Ga at 1.88–1.94 Å, 1 Zn at 2.06 Å
N ×2 at 0.2772 0.7245 0.8736; neighbours 2 Ga at 1.89 Å, 2 Zn at 1.90–2.09 Å
Volume 137.3 Å³ per formula unit, formation energy -43 kcal/mol

### Zn2FeS3
Space group R3 (No. 146), 36 atoms in the conventional cell
Cell: a = 6.625 Å, c = 18.808 Å
Zn ×3 at 0.3333 0.6667 0.1663; neighbours 4 S at 2.34 Å
Zn ×9 at 0.6663 0.9991 0.3332; neighbours 4 S at 2.34 Å
Fe ×3 at 0.6667 0.3333 0.1673; neighbours 4 S at 2.35 Å
Fe ×3 at 0.0000 0.0000 0.1664; neighbours 4 S at 2.35 Å
S ×3 at 0.6667 0.3333 0.0417; neighbours 3 Zn at 2.34 Å, 1 Fe at 2.36 Å
S ×3 at 0.0000 0.0000 0.0408; neighbours 3 Zn at 2.34 Å, 1 Fe at 2.36 Å
S ×3 at 0.3333 0.6667 0.0417; neighbours 4 Zn at 2.34 Å
S ×9 at 0.6655 0.9982 0.2086; neighbours 2 Zn at 2.34 Å, 2 Fe at 2.35 Å
Volume 119.2 Å³ per formula unit, formation energy -116 kcal/mol